## Relaxed crystal structures (computed, from a machine-learned potential, ±0.03 eV per atom)

### GaPO4
Space group C222_1 (No. 20), 24 atoms in the conventional cell
Cell: a = 6.913 Å, b = 6.945 Å, c = 6.825 Å
Ga ×4 at 0.8179 0.0000 0.0000
P ×4 at 0.5000 0.1782 0.2500
O ×8 at 0.5254 0.6999 0.5654
O ×8 at 0.6782 0.9483 0.7814
Volume 81.9 Å³ per formula unit, formation energy -14.80 eV per formula unit

### GaP3O9
Space group Cc (No. 9), 156 atoms in the conventional cell
Cell: a = 12.950 Å, b = 18.843 Å, c = 9.277 Å, β = 126.90 °
Ga ×4 at 0.2721 0.9107 0.0360
Ga ×4 at 0.2699 0.5789 0.0321
Ga ×4 at 0.2494 0.7436 0.4983
P ×4 at 0.1366 0.5309 0.2129
P ×4 at 0.9126 0.5268 0.3692
P ×4 at 0.5366 0.5184 0.8086
P ×4 at 0.5207 0.8153 0.2871
P ×4 at 0.1193 0.8619 0.1888
P ×4 at 0.1230 0.8013 0.6863
P ×4 at 0.4934 0.8536 0.7410
P ×4 at 0.3972 0.6364 0.8419
P ×4 at 0.3949 0.6948 0.3342
O ×4 at 0.6255 0.6903 0.8133
O ×4 at 0.9235 0.9820 0.6509
O ×4 at 0.7946 0.8907 0.3536
O ×4 at 0.0364 0.5935 0.1525
O ×4 at 0.8979 0.6942 0.0932
O ×4 at 0.6060 0.7717 0.2508
O ×4 at 0.4856 0.6912 0.9986
O ×4 at 0.3557 0.6688 0.6693
O ×4 at 0.2813 0.7111 0.3305
O ×4 at 0.4016 0.8385 0.1102
O ×4 at 0.6061 0.5615 0.7434
O ×4 at 0.6447 0.6416 0.3114
O ×4 at 0.4182 0.9008 0.7900
O ×4 at 0.0521 0.5245 0.5561
O ×4 at 0.2476 0.5526 0.2147
O ×4 at 0.1703 0.5017 0.3850
O ×4 at 0.6075 0.8229 0.9102
O ×4 at 0.9851 0.7383 0.8839
O ×4 at 0.7248 0.7099 0.1614
O ×4 at 0.8958 0.5325 0.7525
O ×4 at 0.6369 0.5237 0.4678
O ×4 at 0.1071 0.6305 0.9213
O ×4 at 0.2268 0.8601 0.1731
O ×4 at 0.9971 0.9248 0.3929
O ×4 at 0.8662 0.8374 0.6674
O ×4 at 0.3151 0.9656 0.9033
O ×4 at 0.9856 0.8567 0.9966
Volume 150.8 Å³ per formula unit, formation energy -31.66 eV per formula unit